## Relaxed crystal structures (computed, ±1.2 kcal/mol per atom)

### Mg2Bi
Space group I4/mmm (No. 139), 12 atoms in the conventional cell
Cell: a = 4.439 Å, c = 14.956 Å
Mg ×4 at 0.0000 0.0000 0.8422
Mg ×4 at 0.5000 0.0000 0.0000
Bi ×4 at 0.5000 0.5000 0.8555
Volume 73.7 Å³ per formula unit, formation energy -17 kcal/mol

### ErAu2In
Space group Fm-3m (No. 225), 16 atoms in the conventional cell
Cell: a = 6.823 Å
Er ×4 at 0.5000 0.5000 0.0000
In ×4 at 0.5000 0.0000 0.0000
Au ×8 at 0.7500 0.7500 0.2500
Volume 79.4 Å³ per formula unit, formation energy -68 kcal/mol

### Ba2CoCu2HoO7
Space group Pmmm (No. 47), 13 atoms in the conventional cell
Cell: a = 3.823 Å, b = 3.878 Å, c = 11.553 Å
Ba ×2 at 0.0000 0.0000 0.6865
Ho ×1 at 0.0000 0.0000 0.0000
Co ×1 at 0.5000 0.5000 0.5000
Cu ×2 at 0.5000 0.5000 0.8607
O ×2 at 0.0000 0.5000 0.8781
O ×2 at 0.5000 0.5000 0.6545
O ×2 at 0.5000 0.0000 0.8780
O ×1 at 0.5000 0.0000 0.5000
Volume 171.3 Å³ per formula unit, formation energy -659 kcal/mol

### MoWSe4
Space group P3m1 (No. 156), 6 atoms in the conventional cell
Cell: a = 3.275 Å, c = 20.924 Å
Mo ×1 at 0.3333 0.6667 0.4556
W ×1 at 0.0000 0.0000 0.1463
Se ×1 at 0.0000 0.0000 0.5351
Se ×1 at 0.3333 0.6667 0.0664
Se ×1 at 0.3333 0.6667 0.2262
Se ×1 at 0.0000 0.0000 0.3760
Volume 194.4 Å³ per formula unit, formation energy -91 kcal/mol